# Crystal structures (computed, machine-learned potential, ±0.05 eV/atom)

PrYSn6
Space group P4/mmm (No. 123), 8 atoms in the conventional cell
Cell: a = 4.668 Å, c = 9.323 Å
Pr ×1 at 0.5000 0.5000 0.0000
Y ×1 at 0.5000 0.5000 0.5000
Sn ×1 at 0.0000 0.0000 0.0000
Sn ×1 at 0.0000 0.0000 0.5000
Sn ×4 at 0.0000 0.5000 0.2535
Volume 203.1 Å³ per formula unit, formation energy -0.563 eV/atom
Same arrangement of atoms: CeYIn6, CeYPd6, LaCePd6, CeScPd6

Pr2Zn5Sn
Space group Cmcm (No. 63), 32 atoms in the conventional cell
Cell: a = 4.459 Å, b = 16.411 Å, c = 9.012 Å
Pr ×4 at 0.5000 0.2947 0.2500
Pr ×4 at 0.5000 0.5000 0.5000
Zn ×8 at 0.0000 0.1857 0.3920
Zn ×8 at 0.0000 0.3442 0.4831
Zn ×4 at 0.5000 0.1046 0.2500
Sn ×4 at 0.0000 0.4447 0.2500
Volume 164.8 Å³ per formula unit, formation energy -0.513 eV/atom

SrPr3
Space group P6_3/mmc (No. 194), 8 atoms in the conventional cell
Cell: a = 7.604 Å, c = 6.015 Å
Sr ×2 at 0.6667 0.3333 0.2500
Pr ×6 at 0.3193 0.1597 0.7500
Volume 150.6 Å³ per formula unit, formation energy 0.179 eV/atom
Same arrangement of atoms: Ti3In, NaYb3, CoPd3, Pm3Y

SrPr3
Space group Pm-3m (No. 221), 4 atoms in the conventional cell
Cell: a = 5.298 Å
Sr ×1 at 0.0000 0.0000 0.0000
Pr ×3 at 0.0000 0.5000 0.5000
Volume 148.7 Å³ per formula unit, formation energy 0.193 eV/atom
Same arrangement of atoms: Pd3Pb, Cu3As, Mn3Hg, VPt3